## BiW6Cl15 polymorphs (calculated, ±14 kJ/mol)

1) C2/c, 525.9 Å³ per formula unit, energy above the lowest 0.0 kJ/mol; a = 12.650 Å, b = 13.001 Å, c = 25.592 Å, β = 91.7 °
   Bi: 7 Cl at 2.50–3.08 Å
   W: 5 Cl at 2.42–2.50 Å, 4 W at 2.60–2.62 Å
   Cl: 0 to 3 W at 2.42–2.50 Å, 0 to 1 Bi at 2.50–3.08 Å

2) P2_1/c, 554.5 Å³ per formula unit, energy above the lowest 19.0 kJ/mol; a = 13.444 Å, b = 12.241 Å, c = 15.327 Å, β = 118.4 °
   Bi: 6 Cl at 2.46–3.09 Å
   W: 5 Cl at 2.41–2.52 Å, 4 W at 2.60–2.62 Å
   Cl: 0 to 1 Bi at 2.46–3.09 Å, 0 to 3 W at 2.41–2.52 Å